Crystal structures of CaFe3Si2O9 (calculated, ±2 kcal/mol)

1) Pna2_1, 206.5 Å³ per formula unit, relative energy 49.5 kcal/mol; a = 20.564 Å, b = 6.919 Å, c = 5.807 Å
   Ca: 6 O at 2.21–2.91 Å
   Fe: 4 to 5 O at 1.88–2.31 Å
   Si: 4 O at 1.58–1.68 Å
   O: 0 to 2 Si at 1.58–1.68 Å, 0 to 3 Fe at 1.88–2.31 Å, 0 to 2 Ca at 2.21–2.91 Å

2) Pnma, 164.1 Å³ per formula unit, relative energy 0.0 kcal/mol; a = 12.942 Å, b = 5.790 Å, c = 8.757 Å
   Ca: 7 O at 2.29–2.49 Å
   Fe: 6 O at 1.82–2.24 Å
   Si: 4 O at 1.58–1.65 Å
   O: 0 to 5 Fe at 1.82–2.24 Å, 0 to 2 Si at 1.58–1.65 Å, 0 to 1 Ca at 2.29–2.49 Å

3) P2_1/c, 194.9 Å³ per formula unit, relative energy 39.1 kcal/mol; a = 5.745 Å, b = 6.697 Å, c = 20.467 Å, β = 98.2 °
   Ca: 6 O at 2.25–2.59 Å
   Fe: 5 to 6 O at 1.90–2.41 Å
   Si: 4 O at 1.59–1.68 Å
   O: 0 to 2 Si at 1.59–1.68 Å, 0 to 3 Fe at 1.90–2.41 Å, 0 to 2 Ca at 2.25–2.59 Å